# Crystal structures (calculated, ±0.7 kcal/mol per atom)

### Li2MnNbO4
Space group Imm2 (No. 44), 32 atoms in the conventional cell
Cell: a = 5.902 Å, b = 6.141 Å, c = 8.778 Å
Li ×4 at 0.2490 0.5000 0.2593; neighbours 5 O at 2.09–2.32 Å
Li ×4 at 0.0000 0.2391 0.4895; neighbours 6 O at 2.09–2.29 Å
Mn ×4 at 0.5000 0.7498 0.5075; neighbours 6 O at 2.13–2.26 Å
Nb ×4 at 0.7731 0.5000 0.7479; neighbours 6 O at 1.97–2.17 Å, 1 Nb at 2.68 Å
O ×4 at 0.0000 0.7611 0.7504; neighbours 3 Li at 2.09–2.29 Å, 2 Nb at 2.09 Å, 1 Mn at 2.26 Å
O ×4 at 0.7487 0.0000 0.4723; neighbours 1 Nb at 1.97 Å, 2 Li at 2.09 Å, 2 Mn at 2.15 Å
O ×4 at 0.7553 0.5000 0.5234; neighbours 1 Nb at 1.97 Å, 2 Mn at 2.15 Å, 3 Li at 2.18–2.32 Å
O ×4 at 0.5000 0.7372 0.7498; neighbours 3 Li at 2.10–2.18 Å, 1 Mn at 2.13 Å, 2 Nb at 2.17 Å
Volume 79.5 Å³ per formula unit, formation energy -443 kcal/mol

---

### Li5Mn3Nb2O10
Space group P-1 (No. 2), 20 atoms in the conventional cell
Cell: a = 5.212 Å, b = 5.258 Å, c = 7.972 Å, α = 71.82 °, β = 72.18 °, γ = 79.65 °
Li ×1 at 0.0000 0.5000 0.5000; neighbours 6 O at 2.08–2.19 Å
Li ×2 at 0.5118 0.7673 0.4027; neighbours 6 O at 2.09–2.34 Å
Li ×2 at 0.5182 0.6186 0.7776; neighbours 5 O at 2.06–2.28 Å
Mn ×1 at 0.5000 0.0000 0.0000; neighbours 6 O at 2.12–2.21 Å
Mn ×2 at 0.9953 0.3086 0.8971; neighbours 6 O at 2.11–2.23 Å
Nb ×2 at 0.0134 0.9055 0.6843; neighbours 6 O at 1.94–2.10 Å, 1 Nb at 2.83 Å
O ×2 at 0.2405 0.9502 0.8410; neighbours 1 Nb at 2.05 Å, 2 Li at 2.14–2.24 Å, 3 Mn at 2.17–2.23 Å
O ×2 at 0.7674 0.6738 0.9253; neighbours 1 Nb at 2.10 Å, 3 Mn at 2.11–2.18 Å, 1 Li at 2.11 Å
O ×2 at 0.7624 0.8471 0.5440; neighbours 2 Nb at 2.03–2.08 Å, 4 Li at 2.06–2.34 Å
O ×2 at 0.2367 0.7758 0.2577; neighbours 1 Nb at 2.01 Å, 3 Li at 2.09–2.28 Å, 2 Mn at 2.15–2.20 Å
O ×2 at 0.2383 0.5795 0.6506; neighbours 1 Nb at 1.94 Å, 4 Li at 2.08–2.14 Å, 1 Mn at 2.21 Å
Volume 196.8 Å³ per formula unit, formation energy -1108 kcal/mol

---

### Li2Mn3NbO8
Space group Cc (No. 9), 56 atoms in the conventional cell
Cell: a = 5.911 Å, b = 10.071 Å, c = 9.743 Å, β = 93.53 °
Li ×4 at 0.0110 0.3342 0.0954; neighbours 4 O at 1.94–2.05 Å
Li ×4 at 0.5036 0.4972 0.0122; neighbours 4 O at 1.81–1.99 Å
Mn ×4 at 0.2446 0.4130 0.7841; neighbours 6 O at 1.92–2.17 Å
Mn ×4 at 0.7549 0.4166 0.7855; neighbours 6 O at 1.92–2.29 Å
Mn ×4 at 0.9996 0.1683 0.7871; neighbours 6 O at 1.92–2.18 Å
Nb ×4 at 0.0190 0.3324 0.5111; neighbours 6 O at 1.85–2.25 Å
O ×4 at 0.2415 0.4127 0.4137; neighbours 1 Nb at 1.85 Å, 1 Li at 1.99 Å, 2 Mn at 2.16–2.18 Å
O ×4 at 0.0179 0.4818 0.6539; neighbours 2 Mn at 1.92–2.18 Å, 1 Li at 1.94 Å, 1 Nb at 2.05 Å
O ×4 at 0.0065 0.3336 0.8848; neighbours 3 Mn at 1.92–1.94 Å, 1 Li at 2.05 Å
O ×4 at 0.4904 0.4981 0.6977; neighbours 1 Li at 1.81 Å, 3 Mn at 1.92 Å
O ×4 at 0.7404 0.4224 0.4056; neighbours 1 Li at 1.97 Å, 2 Mn at 2.00 Å, 1 Nb at 2.09 Å
O ×4 at 0.2240 0.2471 0.6415; neighbours 1 Nb at 1.91 Å, 1 Li at 1.96 Å, 2 Mn at 2.15–2.17 Å
O ×4 at 0.7771 0.2628 0.6659; neighbours 1 Li at 1.94 Å, 2 Mn at 1.95 Å, 1 Nb at 2.25 Å
O ×4 at 0.9697 0.8318 0.9077; neighbours 2 Mn at 1.92–2.29 Å, 1 Nb at 1.95 Å, 1 Li at 1.96 Å
Volume 144.7 Å³ per formula unit, formation energy -755 kcal/mol

---

### LiMnNbO4
Space group I2_12_12_1 (No. 24), 28 atoms in the conventional cell
Cell: a = 6.122 Å, b = 6.168 Å, c = 8.841 Å
Li ×4 at 0.0000 0.2500 0.9007; neighbours 4 O at 1.99–2.16 Å
Mn ×4 at 0.2500 0.7662 0.0000; neighbours 6 O at 2.09–2.24 Å
Nb ×4 at 0.0370 0.5000 0.2500; neighbours 6 O at 1.91–2.19 Å
O ×8 at 0.0031 0.5122 0.0321; neighbours 1 Nb at 1.94 Å, 1 Li at 1.99 Å, 2 Mn at 2.09–2.20 Å
O ×8 at 0.7193 0.2516 0.7518; neighbours 2 Nb at 1.91–2.19 Å, 1 Li at 2.16 Å, 1 Mn at 2.24 Å
Volume 83.5 Å³ per formula unit, formation energy -404 kcal/mol